## Relaxed crystal structures (computed, ±3 kJ/mol per atom)

### ZnBr6
Space group P1 (No. 1), 7 atoms in the conventional cell
Cell: a = 3.952 Å, b = 5.914 Å, c = 18.942 Å, α = 89.38 °, β = 85.33 °, γ = 77.52 °
Zn ×1 at 0.2730 0.9698 0.0781; neighbours 4 Br at 2.40–2.42 Å
Br ×1 at 0.1828 0.0203 0.2042; neighbours 1 Zn at 2.40 Å
Br ×1 at 0.7934 0.0519 0.8033; neighbours 1 Br at 2.47 Å
Br ×1 at 0.1291 0.5051 0.9152; neighbours 1 Br at 2.48 Å
Br ×1 at 0.7597 0.0894 0.0139; neighbours 2 Zn at 2.42 Å
Br ×1 at 0.4620 0.7782 0.8588; neighbours 2 Br at 2.47 Å
Br ×1 at 0.4000 0.5852 0.1264; neighbours 1 Zn at 2.41 Å
Volume 430.8 Å³ per formula unit, formation energy -95 kJ/mol

### ZrBr4
Space group Pa-3 (No. 205), 40 atoms in the conventional cell
Cell: a = 11.313 Å
Zr ×8 at 0.6290 0.6290 0.6290; neighbours 4 Br at 2.46 Å
Br ×24 at 0.4963 0.0019 0.7470; neighbours 1 Zr at 2.46 Å
Br ×8 at 0.7545 0.7545 0.7545; neighbours 1 Zr at 2.46 Å
Volume 181.0 Å³ per formula unit, formation energy -697 kJ/mol
Same arrangement of atoms: SiI4, GeI4, TiBr4, SiBr4

### Zr3Br
Space group R-3 (No. 148), 24 atoms in the conventional cell
Cell: a = 5.905 Å, c = 18.483 Å
Zr ×18 at 0.6494 0.6738 0.5625; neighbours 2 Br at 2.79–2.81 Å
Br ×6 at 0.6667 0.3333 0.6643; neighbours 6 Zr at 2.79–2.81 Å
Volume 93.0 Å³ per formula unit, formation energy -84 kJ/mol

### C
Space group R-3m (No. 166), 12 atoms in the conventional cell
Cell: a = 2.456 Å, c = 20.360 Å
C ×6 at 0.0000 0.0000 0.9189; neighbours 3 C at 1.42 Å
C ×6 at 0.3333 0.6667 0.9189; neighbours 3 C at 1.42 Å
Volume 8.9 Å³ per formula unit, formation energy 0 kJ/mol